# Crystal structures (calculated, ±5 kJ/mol per atom)

### Li2CoMn2O6
Space group Cmce (No. 64), 44 atoms in the conventional cell
Cell: a = 8.650 Å, b = 4.969 Å, c = 10.057 Å
Li ×8 at 0.2500 0.4230 0.2500; neighbours 4 O at 1.97–2.02 Å
Mn ×8 at 0.1630 0.5000 0.0000; neighbours 6 O at 1.88–1.93 Å
Co ×4 at 0.5000 0.5000 0.0000; neighbours 6 O at 2.03–2.11 Å
O ×8 at 0.5000 0.1457 0.1001; neighbours 2 Mn at 1.88 Å, 1 Co at 2.03 Å
O ×16 at 0.1829 0.3200 0.6058; neighbours 2 Mn at 1.92 Å, 2 Li at 1.97–2.02 Å, 1 Co at 2.11 Å
Volume 108.1 Å³ per formula unit, formation energy -2000 kJ/mol

### Ba5CrN5
Space group C2/m (No. 12), 44 atoms in the conventional cell
Cell: a = 10.492 Å, b = 11.705 Å, c = 9.389 Å, β = 110.94 °
Ba ×4 at 0.6133 0.0000 0.3854; neighbours 4 N at 2.61–2.80 Å
Ba ×4 at 0.3380 0.0000 0.0081; neighbours 7 N at 2.77–3.03 Å
Ba ×4 at 0.0746 0.0000 0.2010; neighbours 5 N at 2.68–2.88 Å
Ba ×8 at 0.6706 0.2350 0.7569; neighbours 5 N at 2.72–2.88 Å
Cr ×4 at 0.5000 0.2581 0.0000; neighbours 4 N at 1.75 Å
N ×4 at 0.3485 0.0000 0.3124; neighbours 6 Ba at 2.61–2.82 Å
N ×8 at 0.6306 0.3479 0.9906; neighbours 1 Cr at 1.75 Å, 5 Ba at 2.72–2.88 Å
N ×8 at 0.4393 0.8286 0.8369; neighbours 1 Cr at 1.76 Å, 5 Ba at 2.80–3.03 Å
Volume 269.2 Å³ per formula unit, formation energy -832 kJ/mol

### AgC2N4S2Cl
Space group P2_1/c (No. 14), 80 atoms in the conventional cell
Cell: a = 5.197 Å, b = 9.906 Å, c = 29.492 Å, β = 95.13 °
Ag ×4 at 0.1831 0.3924 0.5957; neighbours 2 S at 2.47–2.54 Å, 1 N at 2.61 Å, 1 Cl at 2.70 Å
Ag ×4 at 0.4013 0.9087 0.8230; neighbours 1 N at 2.05 Å, 3 S at 2.39–2.44 Å
C ×4 at 0.2546 0.0717 0.6374; neighbours 2 N at 1.22 Å
C ×4 at 0.6885 0.8802 0.7548; neighbours 2 N at 1.29–1.37 Å, 1 S at 1.75 Å
C ×4 at 0.0879 0.8458 0.5282; neighbours 2 N at 1.22–1.24 Å
C ×4 at 0.3015 0.1001 0.9043; neighbours 2 N at 1.32 Å, 1 S at 1.69 Å
S ×4 at 0.5226 0.5186 0.7467; neighbours 1 C at 1.75 Å, 1 Ag at 2.39 Å
S ×4 at 0.9051 0.5471 0.6396; neighbours 1 C at 1.69 Å, 2 Ag at 2.44–2.54 Å
S ×4 at 0.8758 0.9312 0.6002; neighbours 2 N at 1.67–1.68 Å
S ×4 at 0.4274 0.7533 0.8864; neighbours 1 N at 1.72 Å, 2 Ag at 2.42–2.47 Å
N ×4 at 0.0358 0.0288 0.6392; neighbours 1 C at 1.22 Å, 1 S at 1.67 Å
N ×4 at 0.1083 0.9009 0.5652; neighbours 1 C at 1.22 Å, 1 S at 1.68 Å
N ×4 at 0.6806 0.6607 0.5556; neighbours 1 C at 1.32 Å, 1 N at 1.53 Å
N ×4 at 0.4817 0.1071 0.6394; neighbours 1 C at 1.23 Å, 1 S at 1.72 Å
N ×4 at 0.6793 0.8079 0.7910; neighbours 1 C at 1.29 Å, 1 Ag at 2.05 Å
N ×4 at 0.4534 0.6074 0.5802; neighbours 1 C at 1.32 Å, 1 N at 1.53 Å, 1 Ag at 2.61 Å
N ×4 at 0.8306 0.8546 0.7187; neighbours 1 C at 1.37 Å, 1 Cl at 1.69 Å
N ×4 at 0.0853 0.8100 0.4878; neighbours 1 C at 1.24 Å, 1 Cl at 1.75 Å
Cl ×4 at 0.9351 0.2399 0.7675; neighbours 1 N at 1.69 Å
Cl ×4 at 0.8658 0.3638 0.5187; neighbours 1 N at 1.75 Å, 1 Ag at 2.70 Å
Volume 189.0 Å³ per formula unit, formation energy 783 kJ/mol

### MgPr2Se4
Space group Pca2_1 (No. 29), 56 atoms in the conventional cell
Cell: a = 13.451 Å, b = 8.068 Å, c = 13.455 Å
Pr ×4 at 0.1076 0.8823 0.6855; neighbours 6 Se at 2.86–2.94 Å
Pr ×4 at 0.1274 0.3814 0.3258; neighbours 6 Se at 2.85–2.95 Å
Pr ×4 at 0.1343 0.6241 0.9917; neighbours 7 Se at 2.92–3.16 Å
Pr ×4 at 0.1365 0.1241 0.9928; neighbours 7 Se at 2.91–3.20 Å
Mg ×4 at 0.1066 0.3750 0.6920; neighbours 6 Se at 2.63–2.91 Å
Mg ×4 at 0.1264 0.8727 0.3196; neighbours 6 Se at 2.63–2.85 Å
Se ×4 at 0.0105 0.8811 0.8805; neighbours 1 Mg at 2.83 Å, 4 Pr at 2.91–3.05 Å
Se ×4 at 0.0312 0.3800 0.1284; neighbours 1 Mg at 2.84 Å, 4 Pr at 2.92–3.10 Å
Se ×4 at 0.0214 0.3665 0.8681; neighbours 2 Mg at 2.63–2.85 Å, 3 Pr at 2.91–3.06 Å
Se ×4 at 0.0447 0.8674 0.1395; neighbours 2 Mg at 2.66–2.91 Å, 3 Pr at 2.94–3.12 Å
Se ×4 at 0.2084 0.8727 0.4973; neighbours 1 Mg at 2.63 Å, 3 Pr at 2.87–2.92 Å
Se ×4 at 0.2084 0.3754 0.5241; neighbours 1 Mg at 2.64 Å, 3 Pr at 2.88–2.95 Å
Se ×4 at 0.2336 0.1256 0.7753; neighbours 2 Mg at 2.84–2.87 Å, 3 Pr at 2.86–3.20 Å
Se ×4 at 0.2287 0.6278 0.7765; neighbours 2 Mg at 2.84–2.85 Å, 3 Pr at 2.85–3.16 Å
Volume 182.5 Å³ per formula unit, formation energy -1327 kJ/mol

* * *

# Crystal structure (±0.03 eV/atom)

Li9Co5Mn2O16
Space group P2/m (No. 10), 32 atoms in the conventional cell
Cell: a = 5.708 Å, b = 2.805 Å, c = 16.123 Å, β = 91.01 °
Li ×2; neighbours 6 O at 1.91–2.21 Å
Li ×2; neighbours 6 O at 1.89–2.46 Å
Li ×1; neighbours 6 O at 1.99–2.18 Å
Li ×2; neighbours 6 O at 2.05–2.11 Å
Li ×1; neighbours 6 O at 2.07–2.09 Å
Li ×1; neighbours 6 O at 2.02–2.05 Å
Mn ×2; neighbours 6 O at 1.85–1.97 Å, 2 Mn at 2.80 Å
Co ×2; neighbours 6 O at 1.81–2.06 Å
Co ×2; neighbours 6 O at 1.91–1.92 Å
Co ×1; neighbours 6 O at 1.91 Å
O ×2; neighbours 1 Co at 1.92 Å, 2 Mn at 1.93 Å, 3 Li at 2.08–2.46 Å
O ×2; neighbours 1 Mn at 1.85 Å, 2 Co at 1.97 Å, 3 Li at 2.18–2.20 Å
O ×2; neighbours 1 Co at 1.81 Å, 5 Li at 1.89–2.02 Å
O ×2; neighbours 3 Co at 1.91 Å, 3 Li at 2.08–2.21 Å
O ×2; neighbours 3 Co at 1.91 Å, 3 Li at 2.06–2.09 Å
O ×2; neighbours 2 Co at 1.92 Å, 1 Mn at 1.97 Å, 3 Li at 2.07–2.11 Å
O ×2; neighbours 2 Mn at 1.91 Å, 3 Li at 2.05–2.11 Å, 1 Co at 2.06 Å
O ×2; neighbours 2 Co at 1.89 Å, 4 Li at 1.91–2.05 Å
Volume 258.1 Å³ per formula unit, formation energy -1.843 eV/atom